# Relaxed crystal structure (calculated, from a machine-learned potential, ±3 kJ/mol per atom)

### LiCoO2
Space group P-1 (No. 2), 20 atoms in the conventional cell
Cell: a = 4.849 Å, b = 4.863 Å, c = 7.474 Å, α = 108.94 °, β = 102.05 °, γ = 100.28 °
Li ×2 at 0.2184 0.9123 0.4153
Li ×2 at 0.3933 0.2922 0.7760
Li ×1 at 0.5000 0.5000 0.5000
Co ×2 at 0.0997 0.6993 0.6944
Co ×1 at 0.0000 0.5000 0.0000
Co ×2 at 0.6975 0.8954 0.8984
O ×2 at 0.0404 0.1004 0.8665
O ×2 at 0.3311 0.7158 0.9443
O ×2 at 0.1294 0.3201 0.5479
O ×2 at 0.2285 0.4738 0.2313
O ×2 at 0.4506 0.8949 0.6672
Volume 31.4 Å³ per formula unit, formation energy -648 kJ/mol